## Mixtures of solids and their lowest-energy products at 0 K (calculated)

Sc2O3 + Ho: no products of lower energy found
MoS2 + CaS: no products of lower energy found
MgCl2 + NdCl3: no products of lower energy found
CaS + ZrS2: no products of lower energy found
MgCl2 + Tl: no products of lower energy found
WCl4 + 4 Li = W + 4 LiCl   -280 ± 4 kcal/mol
3 TiCl4 + 4 Ho = 3 Ti + 4 HoCl3   -331 ± 9 kcal/mol
RuS2 + Pb: no products of lower energy found